# Relaxed crystal structure (computed, from a machine-learned potential, ±0.05 eV per atom)

### PrGa
Space group Cmcm (No. 63), 8 atoms in the conventional cell
Cell: a = 4.424 Å, b = 11.234 Å, c = 4.175 Å
Pr ×4 at 0.5000 0.1415 0.2500; neighbours 7 Ga at 3.14–3.25 Å, 10 Pr at 3.80–4.42 Å
Ga ×4 at 0.5000 0.4294 0.2500; neighbours 2 Ga at 2.62 Å, 7 Pr at 3.14–3.25 Å
Volume 51.9 Å³ per formula unit, formation energy -1.37 eV per formula unit